Crystal structures (computed, ±0.7 kcal/mol per atom)

### SrPdF4
Space group I4/mcm (No. 140), 24 atoms in the conventional cell
Cell: a = 5.768 Å, c = 10.685 Å
Sr ×4 at 0.5000 0.5000 0.2500; neighbours 8 F at 2.49 Å
Pd ×4 at 0.0000 0.5000 0.5000; neighbours 4 F at 1.97 Å
F ×16 at 0.3293 0.8293 0.1308; neighbours 1 Pd at 1.97 Å, 2 Sr at 2.49 Å
Volume 88.9 Å³ per formula unit, formation energy -389 kcal/mol
Same arrangement of atoms: MgCuF4, PdPbF4, BaPdF4, KAuF4

### PdXe2F16
Space group Pca2_1 (No. 29), 76 atoms in the conventional cell
Cell: a = 9.124 Å, b = 12.609 Å, c = 9.276 Å
Pd ×4 at 0.6735 0.2658 0.2520; neighbours 6 F at 1.89–1.91 Å
Xe ×4 at 0.9504 0.6249 0.9653; neighbours 6 F at 1.82–2.45 Å
Xe ×4 at 0.5090 0.8891 0.0237; neighbours 5 F at 1.83–1.86 Å
F ×4 at 0.6368 0.7505 0.4027; neighbours 1 Xe at 1.86 Å
F ×4 at 0.3391 0.0265 0.5819; neighbours 1 Xe at 1.83 Å
F ×4 at 0.9781 0.5949 0.7715; neighbours 1 Xe at 1.85 Å
F ×4 at 0.5632 0.9787 0.4715; neighbours 1 Xe at 1.86 Å
F ×4 at 0.6915 0.1295 0.3393; neighbours 1 Pd at 1.91 Å
F ×4 at 0.0196 0.5185 0.4957; neighbours 1 Xe at 1.85 Å
F ×4 at 0.4553 0.7879 0.6102; neighbours 1 Pd at 1.89 Å
F ×4 at 0.8587 0.4002 0.6659; neighbours 1 Pd at 1.90 Å
F ×4 at 0.7303 0.5753 0.4145; neighbours 1 Xe at 1.82 Å
F ×4 at 0.3368 0.7555 0.1275; neighbours 1 Pd at 1.90 Å
F ×4 at 0.4508 0.9272 0.2086; neighbours 1 Xe at 1.86 Å
F ×4 at 0.6992 0.3246 0.8935; neighbours 1 Pd at 1.90 Å, 1 Xe at 2.45 Å
F ×4 at 0.1226 0.1057 0.8579; neighbours 1 Xe at 1.86 Å
F ×4 at 0.5129 0.2831 0.3792; neighbours 1 Pd at 1.89 Å
F ×4 at 0.3653 0.2109 0.6035; neighbours 1 Xe at 1.86 Å
F ×4 at 0.3490 0.3683 0.1390; neighbours 1 Xe at 1.86 Å
Volume 266.8 Å³ per formula unit, formation energy -307 kcal/mol

### ZnPdF6
Space group R-3 (No. 148), 24 atoms in the conventional cell
Cell: a = 4.909 Å, c = 13.581 Å
Zn ×3 at 0.3333 0.6667 0.1667; neighbours 6 F at 2.02 Å
Pd ×3 at 0.6667 0.3333 0.3333; neighbours 6 F at 1.89 Å
F ×18 at 0.3083 0.3191 0.0809; neighbours 1 Pd at 1.89 Å, 1 Zn at 2.02 Å
Volume 94.5 Å³ per formula unit, formation energy -327 kcal/mol
Same arrangement of atoms: MnPtF6, ZnMnF6, FeSnF6, LiRhF6

### PrF3
Space group P-3 (No. 147), 24 atoms in the conventional cell
Cell: a = 7.023 Å, c = 7.183 Å
Pr ×6 at 0.3419 0.9980 0.7511; neighbours 11 F at 2.36–3.04 Å
F ×2 at 0.6667 0.3333 0.1738; neighbours 3 Pr at 2.36 Å
F ×2 at 0.6667 0.3333 0.6899; neighbours 3 Pr at 2.36 Å
F ×2 at 0.0000 0.0000 0.7427; neighbours 3 Pr at 2.41 Å
F ×6 at 0.9334 0.3106 0.4214; neighbours 4 Pr at 2.40–3.04 Å
F ×6 at 0.9484 0.6368 0.9170; neighbours 4 Pr at 2.40–2.91 Å
Volume 51.1 Å³ per formula unit, formation energy -406 kcal/mol
Same arrangement of atoms: CeF3, LaF3, NdF3

### Rb3PrF6
Space group Fm-3m (No. 225), 40 atoms in the conventional cell
Cell: a = 9.731 Å
Rb ×8 at 0.7500 0.2500 0.2500; neighbours 12 F at 3.45 Å
Rb ×4 at 0.0000 0.0000 0.0000; neighbours 6 F at 2.61 Å
Pr ×4 at 0.0000 0.0000 0.5000; neighbours 6 F at 2.25 Å
F ×24 at 0.7317 0.0000 0.0000; neighbours 1 Pr at 2.25 Å, 5 Rb at 2.61–3.45 Å
Volume 230.4 Å³ per formula unit, formation energy -784 kcal/mol
Same arrangement of atoms: Cs3TlBr6, Rb3BiCl6, K3LuF6, Na3GaF6

### RbPrF4
Space group Pnma (No. 62), 24 atoms in the conventional cell
Cell: a = 6.349 Å, b = 3.760 Å, c = 15.968 Å
Rb ×4 at 0.2242 0.2500 0.7011; neighbours 9 F at 2.69–3.35 Å
Pr ×4 at 0.7517 0.2500 0.0579; neighbours 9 F at 2.29–2.52 Å
F ×4 at 0.1085 0.2500 0.8706; neighbours 2 Pr at 2.37 Å, 2 Rb at 2.69–2.81 Å
F ×4 at 0.1346 0.2500 0.0367; neighbours 3 Pr at 2.46–2.52 Å, 2 Rb at 3.35 Å
F ×4 at 0.9992 0.2500 0.5559; neighbours 3 Pr at 2.42–2.46 Å, 1 Rb at 2.72 Å
F ×4 at 0.0966 0.2500 0.3127; neighbours 1 Pr at 2.29 Å, 4 Rb at 2.78–2.83 Å
Volume 95.3 Å³ per formula unit, formation energy -546 kcal/mol

* * *

BaF2 with fluorides of the 3d metals (±0.04 eV)

| element | reaction | energy per formula unit of product (eV) |
| --- | --- | --- |
| Mn | MnF2 + BaF2 ⟶ BaMnF4 | 0.00 |
| Fe | FeF2 + BaF2 ⟶ BaFeF4 | -0.03 |
| Co | CoF2 + BaF2 ⟶ BaCoF4 | -0.06 |
| Ni | NiF2 + BaF2 ⟶ BaNiF4 | -0.09 |
| Cu | CuF2 + BaF2 ⟶ BaCuF4 | -0.15 |
| Zn | ZnF2 + BaF2 ⟶ BaZnF4 | -0.09 |

* * *

KF with fluorides of the lanthanides (±7 kJ/mol)

element,reaction,energy per formula unit of product (kJ/mol)
Tb,2 TbF3 + KF = KTb2F7,-38
Dy,2 DyF3 + KF = KDy2F7,-47
Ho,2 HoF3 + KF = KHo2F7,-50
Er,2 ErF3 + KF = KEr2F7,-35
Yb,2 YbF3 + KF = KYb2F7,-18

* * *

Average voltages against Na, lowest structures at 0 K (±0.14 V)

- Cs2CoF6: step Cs2CoF6 to Cs2NaCoF6, Na per unit of it 0 to 1, voltage against Na metal 5.56 V
- Cs2CrF6: step Cs2CrF6 to Cs2NaCrF6, Na per unit of it 0 to 1, voltage against Na metal 5.00 V
- Cs2MnF6: step Cs2MnF6 to Cs2NaMnF6, Na per unit of it 0 to 1, voltage against Na metal 4.16 V
- Cs2NiF6: step Cs2NiF6 to Cs2NaNiF6, Na per unit of it 0 to 1, voltage against Na metal 5.04 V
- Cs2VF6: step Cs2VF6 to Cs2NaVF6, Na per unit of it 0 to 1, voltage against Na metal 3.70 V
- FeF3: step FeF3 to NaFeF3, Na per unit of it 0 to 1, voltage against Na metal 3.14 V

* * *

RbF with fluorides of the pnictogens (±0.07 eV)

As: reaction AsF3 + 3 RbF -> Rb3AsF6; reaction energy per formula unit formed 0.45 eV. Sb: reaction SbF3 + 3 RbF -> Rb3SbF6; reaction energy per formula unit formed -0.43 eV. Bi: reaction BiF3 + 3 RbF -> Rb3BiF6; reaction energy per formula unit formed 0.22 eV.

* * *

RuF3 with fluorides of the alkali metals (±7 kJ/mol)

| element | reaction | reaction energy per formula unit formed (kJ/mol) |
| --- | --- | --- |
| Li | 3 LiF + RuF3 ⟶ Li3RuF6 | -9 |
| Na | 3 NaF + RuF3 ⟶ Na3RuF6 | -60 |
| K | 3 KF + RuF3 ⟶ K3RuF6 | -94 |
| Rb | 3 RbF + RuF3 ⟶ Rb3RuF6 | -128 |

* * *

AuF3 with fluorides of the lanthanides (±20 kJ/mol)

element  reaction                      reaction energy per formula unit formed (kJ/mol)
La       2 LaF3 + 5 AuF3 -> La2Au5F21  −104
Pr       2 PrF3 + 5 AuF3 -> Pr2Au5F21  −94
Nd       2 NdF3 + 5 AuF3 -> Nd2Au5F21  −100
Sm       2 SmF3 + 5 AuF3 -> Sm2Au5F21  −105
Tb       2 TbF3 + 5 AuF3 -> Tb2Au5F21  −96
Dy       2 DyF3 + 5 AuF3 -> Dy2Au5F21  −105
Ho       2 HoF3 + 5 AuF3 -> Ho2Au5F21  −98
Er       2 ErF3 + 5 AuF3 -> Er2Au5F21  −96

* * *

ZF4, Z = Th, U, Np and Pu, space group C2/c (No. 15) (±0.04 eV/atom)

compound  a (Å)   b (Å)   c (Å)  β (°)  Z–F distance (Å)  formation energy (eV/atom)
ThF4      13.003  10.984  8.508  126.3  2.28              -4.383
UF4       12.743  10.807  8.349  126.5  2.24              -3.981
NpF4      12.647  10.741  8.287  126.5  2.22              -3.885
PuF4      12.555  10.676  8.227  126.6  2.21              -3.799

* * *

KF with fluorides of the 4d metals (±0.07 eV)

element,reaction,reaction energy per formula unit formed (eV),change in volume (%)
Zr,ZrF4 + 2 KF = K2ZrF6,-1.28,-4.5
Tc,TcF4 + 2 KF = K2TcF6,-2.60,-9.2
Pd,PdF4 + 2 KF = K2PdF6,-2.45,-6.1

* * *

AuF3 with fluorides of the alkali metals (±4 kJ/mol)

Li: reaction LiF + AuF3 = LiAuF4; energy per formula unit of product -56 kJ/mol. Na: reaction NaF + AuF3 = NaAuF4; energy per formula unit of product -96 kJ/mol. K: reaction KF + AuF3 = KAuF4; energy per formula unit of product -131 kJ/mol. Rb: reaction RbF + AuF3 = RbAuF4; energy per formula unit of product -136 kJ/mol. Cs: reaction CsF + AuF3 = CsAuF4; energy per formula unit of product -145 kJ/mol.